Relaxed crystal structure (computed, from a machine-learned potential, ±0.03 eV/atom)

### MgFe8O8F8
Space group Pm (No. 6), 25 atoms in the conventional cell
Cell: a = 9.496 Å, b = 3.110 Å, c = 9.796 Å, β = 99.03 °
Mg ×1 at 0.2402 0.5000 0.9981; neighbours 6 F at 1.95–2.00 Å
Fe ×1 at 0.9359 0.0000 0.0174; neighbours 3 O at 1.85–1.86 Å, 3 F at 2.10–2.44 Å
Fe ×1 at 0.9887 0.0000 0.5359; neighbours 6 O at 1.96–2.06 Å
Fe ×1 at 0.7796 0.5000 0.2644; neighbours 3 O at 1.83–1.96 Å, 3 F at 2.12–2.16 Å
Fe ×1 at 0.7761 0.5000 0.7308; neighbours 3 O at 1.87–1.96 Å, 3 F at 1.99–2.26 Å
Fe ×1 at 0.4987 0.0000 0.4535; neighbours 3 O at 2.00–2.05 Å, 3 F at 2.07–2.15 Å
Fe ×1 at 0.5321 0.0000 0.9684; neighbours 6 F at 1.94–2.26 Å
Fe ×1 at 0.1965 0.5000 0.3354; neighbours 3 O at 1.81 Å, 1 F at 1.99 Å
Fe ×1 at 0.3005 0.5000 0.6585; neighbours 3 O at 1.80–1.83 Å, 1 F at 2.04 Å
O ×1 at 0.8906 0.5000 0.4344; neighbours 3 Fe at 1.83–2.00 Å
O ×1 at 0.8710 0.5000 0.9233; neighbours 3 Fe at 1.86–1.96 Å
O ×1 at 0.8543 0.0000 0.1765; neighbours 3 Fe at 1.85–1.96 Å
O ×1 at 0.8597 0.0000 0.6742; neighbours 3 Fe at 1.87–1.96 Å
O ×1 at 0.3897 0.5000 0.3633; neighbours 3 Fe at 1.81–2.00 Å
O ×1 at 0.3838 0.0000 0.6141; neighbours 3 Fe at 1.83–2.05 Å
O ×1 at 0.1244 0.0000 0.3934; neighbours 3 Fe at 1.83–2.04 Å
O ×1 at 0.1083 0.5000 0.6304; neighbours 3 Fe at 1.80–2.06 Å
F ×1 at 0.6495 0.0000 0.3219; neighbours 3 Fe at 2.07–2.12 Å
F ×1 at 0.6412 0.0000 0.8169; neighbours 3 Fe at 1.94–2.26 Å
F ×1 at 0.6157 0.5000 0.0842; neighbours 3 Fe at 2.01–2.16 Å
F ×1 at 0.6187 0.5000 0.5704; neighbours 3 Fe at 1.99–2.15 Å
F ×1 at 0.3783 0.5000 0.8650; neighbours 1 Mg at 1.99 Å, 3 Fe at 2.04–2.26 Å
F ×1 at 0.3612 0.0000 0.0723; neighbours 2 Mg at 2.00 Å, 1 Fe at 2.05 Å
F ×1 at 0.1220 0.0000 0.9271; neighbours 2 Mg at 1.98 Å, 1 Fe at 2.10 Å
F ×1 at 0.1124 0.5000 0.1356; neighbours 1 Mg at 1.95 Å, 3 Fe at 1.99–2.44 Å
Volume 285.7 Å³ per formula unit, formation energy -2.127 eV/atom